## Crystal structure (computed, machine-learned potential, ±0.03 eV per atom)

### SiO2
Space group P1 (No. 1), 12 atoms in the conventional cell
Cell: a = 5.127 Å, b = 5.433 Å, c = 5.832 Å, α = 95.99 °, β = 99.31 °, γ = 117.92 °
Si ×1 at 0.8322 0.5025 0.3954; neighbours 4 O at 1.61–1.65 Å
Si ×1 at 0.9988 0.0659 0.4733; neighbours 4 O at 1.62–1.64 Å
Si ×1 at 0.5261 0.2703 0.9121; neighbours 4 O at 1.62–1.65 Å
Si ×1 at 0.1260 0.7684 0.0821; neighbours 4 O at 1.63–1.66 Å
O ×1 at 0.3954 0.9401 0.9508; neighbours 2 Si at 1.63–1.65 Å
O ×1 at 0.0302 0.9954 0.2014; neighbours 2 Si at 1.64 Å
O ×1 at 0.7821 0.2073 0.4667; neighbours 2 Si at 1.61 Å
O ×1 at 0.5528 0.4314 0.1724; neighbours 2 Si at 1.62 Å
O ×1 at 0.1583 0.6306 0.3146; neighbours 2 Si at 1.64–1.65 Å
O ×1 at 0.3111 0.2704 0.6767; neighbours 2 Si at 1.62 Å
O ×1 at 0.8485 0.7677 0.5644; neighbours 2 Si at 1.62 Å
O ×1 at 0.8721 0.4761 0.8889; neighbours 2 Si at 1.63 Å
Volume 34.7 Å³ per formula unit, formation energy -8.84 eV per formula unit


## Solid-state reactions, energies at 0 K

3 SiO2 + Sb2O3 = Si3Sb2O9   0.05 ± 0.2 eV
2 BaCl2 + GdCl3 = Ba2GdCl7   -0.14 ± 0.07 eV
2 B2O3 + MgO = MgB4O7   -0.94 ± 0.2 eV
HfSe2 + TeSe2 = HfTeSe4   0.25 ± 0.18 eV
4 B2O3 + La2O3 = La2B8O15   -3.60 ± 0.4 eV
CaI2 + 2 BaI2 = Ba2CaI6   0.12 ± 0.07 eV


## Crystal structures

### SiO2
Space group Cmce (No. 64), 336 atoms in the conventional cell
Cell: a = 13.655 Å, b = 24.015 Å, c = 18.127 Å
Si ×16 at 0.6144 0.4709 0.4242; neighbours 4 O at 1.60 Å
Si ×16 at 0.1806 0.0646 0.3161; neighbours 4 O at 1.60 Å
Si ×16 at 0.2901 0.1533 0.4139; neighbours 4 O at 1.60 Å
Si ×16 at 0.1949 0.1483 0.5657; neighbours 4 O at 1.60 Å
Si ×16 at 0.2137 0.2629 0.3330; neighbours 4 O at 1.61 Å
Si ×8 at 0.0000 0.2131 0.5333; neighbours 4 O at 1.60 Å
Si ×8 at 0.0000 0.2435 0.3730; neighbours 4 O at 1.61 Å
Si ×8 at 0.0000 0.1404 0.2858; neighbours 4 O at 1.60 Å
Si ×8 at 0.5000 0.1838 0.3693; neighbours 4 O at 1.60 Å
O ×8 at 0.6490 0.5000 0.5000; neighbours 2 Si at 1.61 Å
O ×8 at 0.5000 0.4556 0.4295; neighbours 2 Si at 1.61 Å
O ×16 at 0.1323 0.0119 0.3558; neighbours 2 Si at 1.60 Å
O ×16 at 0.6761 0.4151 0.4104; neighbours 2 Si at 1.60 Å
O ×8 at 0.2500 0.0440 0.2500; neighbours 2 Si at 1.61 Å
O ×16 at 0.2402 0.1001 0.3760; neighbours 2 Si at 1.60 Å
O ×16 at 0.0961 0.1026 0.2806; neighbours 2 Si at 1.60 Å
O ×16 at 0.2759 0.1510 0.5017; neighbours 2 Si at 1.60 Å
O ×16 at 0.2427 0.2099 0.3827; neighbours 2 Si at 1.61 Å
O ×16 at 0.4055 0.1515 0.3987; neighbours 2 Si at 1.60 Å
O ×16 at 0.2331 0.1821 0.6363; neighbours 2 Si at 1.60 Å
O ×16 at 0.0954 0.1745 0.5336; neighbours 2 Si at 1.60 Å
O ×8 at 0.2500 0.2520 0.2500; neighbours 2 Si at 1.61 Å
O ×16 at 0.0964 0.2707 0.3364; neighbours 2 Si at 1.61 Å
O ×8 at 0.0000 0.2525 0.4612; neighbours 2 Si at 1.61 Å
O ×8 at 0.0000 0.2521 0.6052; neighbours 2 Si at 1.61 Å
O ×8 at 0.0000 0.1765 0.3608; neighbours 2 Si at 1.61 Å
O ×8 at 0.0000 0.1845 0.2193; neighbours 2 Si at 1.61 Å
Volume 53.1 Å³ per formula unit, formation energy -9.48 eV per formula unit

---

### SiO2
Space group Fdd2 (No. 43), 96 atoms in the conventional cell
Cell: a = 14.897 Å, b = 20.499 Å, c = 4.778 Å
Si ×16 at 0.8131 0.9292 0.0089; neighbours 4 O at 1.59–1.64 Å
Si ×16 at 0.9385 0.8171 0.2355; neighbours 4 O at 1.60–1.65 Å
O ×16 at 0.9782 0.8349 0.5481; neighbours 2 Si at 1.64 Å
O ×16 at 0.7192 0.5567 0.3207; neighbours 2 Si at 1.59 Å
O ×16 at 0.8854 0.7481 0.1973; neighbours 2 Si at 1.63 Å
O ×16 at 0.8668 0.6200 0.3079; neighbours 2 Si at 1.60 Å
Volume 45.6 Å³ per formula unit, formation energy -9.02 eV per formula unit

---

### SiO2
Space group P1 (No. 1), 168 atoms in the conventional cell
Cell: a = 13.075 Å, b = 13.088 Å, c = 20.096 Å, α = 89.73 °, β = 89.75 °, γ = 62.78 °
Si: neighbours 4 O at 1.59–1.62 Å
O: neighbours 2 Si at 1.59–1.62 Å
Volume 54.6 Å³ per formula unit, formation energy -9.47 eV per formula unit


## Crystal structure (±0.7 kcal/mol per atom)

### SiO2
Space group P23 (No. 195), 36 atoms in the conventional cell
Cell: a = 8.691 Å
Si ×12 at 0.9167 0.3360 0.8562; neighbours 4 O at 1.61–1.64 Å
O ×6 at 0.0000 0.5000 0.8375; neighbours 2 Si at 1.61 Å
O ×12 at 0.3155 0.9162 0.7391; neighbours 2 Si at 1.63 Å
O ×6 at 0.7496 0.0000 0.0000; neighbours 2 Si at 1.62 Å
Volume 54.7 Å³ per formula unit, formation energy -203 kcal/mol


## Bond lengths by coordination number

Si(III)–O: neighbours 3; average length, median 1.71 Å; average length, middle 80% 1.68–1.74 Å; crystals 5; example Li2Si4O7. Si(III)–O: neighbours 4; average length, median 1.67 Å; average length, middle 80% 1.64–1.77 Å; crystals 13; example NaMg6SiO8. Si(III)–O: neighbours 6; average length, median 1.82 Å; average length, middle 80% 1.76–1.87 Å; crystals 5; example GdSiO3.


## SiO4 polymorphs (±7 meV/atom)

a) P1, 66.7 Å³ per formula unit, relative energy 189 meV/atom; a = 4.538 Å, b = 5.001 Å, c = 9.755 Å, α = 87.6 °, β = 79.0 °, γ = 67.1 °
   Si: 4 to 5 O at 1.52–1.84 Å, 0 to 1 Si at 2.37 Å
   O: 0 to 2 O at 1.20–1.47 Å, 0 to 2 Si at 1.52–1.84 Å
b) P1, 82.3 Å³ per formula unit, relative energy 0 meV/atom; a = 4.942 Å, b = 6.028 Å, c = 8.913 Å, α = 85.2 °, β = 89.2 °, γ = 68.9 °
   Si: 3 to 5 O at 1.51–1.88 Å, 0 to 1 Si at 2.35 Å
   O: 0 to 1 O at 1.19–1.37 Å, 0 to 2 Si at 1.51–1.88 Å


## Lowest-energy products of mixtures of solids, 0 K

3 SiO2 + 4 Er ⟶ 3 Si + 2 Er2O3   -1033 ± 20 kJ/mol
7 Si3N4 + 28 La ⟶ LaN + 12 LaSi + 3 La5Si3N9   -3494 ± 300 kJ/mol
TlF + MgF2 ⟶ TlMgF3   -2 ± 4 kJ/mol
3 GeSe + 2 Lu ⟶ 3 Ge + Lu2Se3   -882 ± 30 kJ/mol
ZrS2 + BaS ⟶ BaZrS3   -44 ± 11 kJ/mol
NiCl2 + MoCl4: no products of lower energy found
MgTe + Pr ⟶ Mg + PrTe   -120 ± 11 kJ/mol
3 ZnCl2 + 2 Gd ⟶ 3 Zn + 2 GdCl3   -771 ± 20 kJ/mol


3 SiO2 + 5 Cs -> CsSi + 2 Cs2SiO3
Formation energies (kcal/mol): SiO2 -220; Cs 0; CsSi -6; Cs2SiO3 -362.
ΔE = 1×(-6) + 2×(-362) − 3×(-220) − 5×(0) = -70 ± 6 kcal/mol

Na2Se + Cr: no products of lower energy found

La2S3 + SiS2 -> La2SiS5
Formation energies (kcal/mol): La2S3 -287.1; SiS2 -54.4; La2SiS5 -353.7.
ΔE = 1×(-353.7) − 1×(-287.1) − 1×(-54.4) ≈ -12 ± 4 kcal/mol

Li2S + SnS: no products of lower energy found

RuSe2 + Na2Se: no products of lower energy found

2 SiO2 + Ce2O3 -> Ce2Si2O7
Formation energies (kcal/mol): SiO2 -220; Ce2O3 -433; Ce2Si2O7 -912.
ΔE = 1×(-912) − 2×(-220) − 1×(-433) = -39 ± 4 kcal/mol

3 CdTe + 2 U -> 3 Cd + U2Te3
Formation energies (kcal/mol): CdTe -24.51; U 0.00; Cd 0.00; U2Te3 -129.99.
ΔE = 3×(0.00) + 1×(-129.99) − 3×(-24.51) − 2×(0.00) ≈ -56 ± 7 kcal/mol

RhF3 + AgF: no products of lower energy found


## Crystal structures (±3 kJ/mol per atom)

### Na6Ti8Si7S5O48
Space group P1 (No. 1), 222 atoms in the conventional cell
Cell: a = 8.615 Å, b = 14.940 Å, c = 21.813 Å, α = 89.61 °, β = 89.90 °, γ = 89.95 °
Na: neighbours 6 to 8 O at 2.26–3.02 Å
Ti: neighbours 6 O at 1.74–2.28 Å
Si: neighbours 4 O at 1.58–1.66 Å
S: neighbours 4 O at 1.44–1.51 Å
O: neighbours 0 to 1 Si at 1.58–1.66 Å, 1 Ti at 1.74–2.28 Å, 0 to 2 Na at 2.26–3.02 Å, 0 to 1 S at 1.44–1.51 Å
Volume 935.9 Å³ per formula unit, formation energy -18865 kJ/mol

---

### Cu3Y2Si3O12
Space group P1 (No. 1), 80 atoms in the conventional cell
Cell: a = 9.697 Å, b = 10.342 Å, c = 11.152 Å, α = 111.92 °, β = 108.72 °, γ = 102.32 °
Y: neighbours 6 to 8 O at 2.15–2.91 Å
Cu: neighbours 4 to 6 O at 1.86–2.47 Å
Si: neighbours 4 O at 1.58–1.71 Å
O: neighbours 1 Si at 1.58–1.71 Å, 0 to 2 Cu at 1.86–2.47 Å, 1 to 2 Y at 2.15–2.91 Å
Volume 227.3 Å³ per formula unit, formation energy -4983 kJ/mol


## Crystal structures (±0.03 eV/atom)

SiO2
Space group P1 (No. 1), 216 atoms in the conventional cell
Cell: a = 14.177 Å, b = 14.178 Å, c = 24.989 Å, α = 90.03 °, β = 90.04 °, γ = 120.00 °
Si: neighbours 4 O at 1.59–1.63 Å
O: neighbours 2 Si at 1.59–1.63 Å
Volume 60.4 Å³ per formula unit, formation energy −3.151 eV/atom

SiO2
Space group R-3c (No. 167), 54 atoms in the conventional cell
Cell: a = 8.207 Å, c = 10.283 Å
Si ×18 at 0.0000 0.3753 0.2500
O ×36 at 0.1659 0.3319 0.9593
Volume 33.3 Å³ per formula unit, formation energy −2.912 eV/atom

SiO2
Space group Pa-3 (No. 205), 72 atoms in the conventional cell
Cell: a = 10.341 Å
Si ×24 at 0.2278 0.0402 0.8583
O ×24 at 0.0956 0.0683 0.7820
O ×24 at 0.6539 0.9620 0.2438
Volume 46.1 Å³ per formula unit, formation energy −3.141 eV/atom